## Relaxed crystal structures (computed, from a machine-learned potential, ±0.05 eV per atom)

### NbRu3
Space group P-6m2 (No. 187), 4 atoms in the conventional cell
Cell: a = 2.745 Å, c = 8.901 Å
Nb ×1 at 0.3333 0.6667 0.0000; neighbours 6 Nb at 2.74 Å, 6 Ru at 2.84 Å
Ru ×1 at 0.3333 0.6667 0.5000; neighbours 12 Ru at 2.62–2.74 Å
Ru ×2 at 0.6667 0.3333 0.2651; neighbours 9 Ru at 2.62–2.74 Å, 3 Nb at 2.84 Å
Volume 58.1 Å³ per formula unit, formation energy 0.17 eV per formula unit

### NbRu
Space group Cmmm (No. 65), 4 atoms in the conventional cell
Cell: a = 3.210 Å, b = 4.585 Å, c = 4.232 Å
Nb ×2 at 0.5000 0.0000 0.5000; neighbours 8 Ru at 2.66–3.12 Å, 6 Nb at 2.80–3.21 Å
Ru ×2 at 0.0000 0.0000 0.0000; neighbours 8 Nb at 2.66–3.12 Å, 6 Ru at 2.80–3.21 Å
Volume 31.1 Å³ per formula unit, formation energy -0.16 eV per formula unit

### NbRu3
Space group P6_3/mmc (No. 194), 8 atoms in the conventional cell
Cell: a = 5.523 Å, c = 4.367 Å
Nb ×2 at 0.3333 0.6667 0.7500; neighbours 12 Ru at 2.71–2.76 Å, 6 Nb at 3.86 Å
Ru ×6 at 0.1656 0.3313 0.2500; neighbours 8 Ru at 2.70–2.78 Å, 4 Nb at 2.71–2.76 Å
Volume 57.7 Å³ per formula unit, formation energy -0.54 eV per formula unit

### NbRu
Space group Pm-3m (No. 221), 2 atoms in the conventional cell
Cell: a = 3.148 Å
Nb ×1 at 0.0000 0.0000 0.0000; neighbours 8 Ru at 2.73 Å, 6 Nb at 3.15 Å
Ru ×1 at 0.5000 0.5000 0.5000; neighbours 8 Nb at 2.73 Å, 6 Ru at 3.15 Å
Volume 31.2 Å³ per formula unit, formation energy -0.40 eV per formula unit

* * *

## Relaxed crystal structure (±5 kJ/mol per atom)

### Nb3Ru5B2
Space group P4/mbm (No. 127), 20 atoms in the conventional cell
Cell: a = 9.374 Å, c = 2.993 Å
Nb ×4 at 0.3235 0.1765 0.0000
Nb ×2 at 0.0000 0.0000 0.0000
B ×4 at 0.1212 0.3788 0.0000
Ru ×8 at 0.0707 0.2183 0.5000
Ru ×2 at 0.0000 0.5000 0.5000
Volume 131.5 Å³ per formula unit, formation energy -455 kJ/mol
Same arrangement of atoms: Sc3Ir5B2, Ta3Ru5B2, Sc3Rh5B2

* * *

## NbRu2Sn polymorphs (±7 meV/atom)

a) Fm-3m, 63.0 Å³ per formula unit, energy above the lowest 0 meV/atom
   Nb: 8 Ru at 2.74 Å, 6 Sn at 3.16 Å
   Sn: 8 Ru at 2.74 Å, 6 Nb at 3.16 Å
   Ru: 4 Sn at 2.74 Å, 4 Nb at 2.74 Å, 6 Ru at 3.16 Å
b) Cm, 64.4 Å³ per formula unit, energy above the lowest 122 meV/atom
   Nb: 7 Ru at 2.66–2.77 Å, 4 Sn at 2.99–3.15 Å, 2 Nb at 3.16 Å
   Sn: 7 Ru at 2.71–2.75 Å, 4 Nb at 2.99–3.15 Å, 2 Sn at 3.16 Å
   Ru: 3 Sn at 2.72 Å, 4 Nb at 2.73 Å, 6 Ru at 3.02–3.16 Å
   Ru: 3 Nb at 2.66–2.77 Å, 4 Sn at 2.71–2.75 Å, 6 Ru at 3.02–3.16 Å

* * *

## Relaxed crystal structures (±0.05 eV/atom)

Nb2CrRu
Space group Fm-3m (No. 225), 16 atoms in the conventional cell
Cell: a = 6.245 Å
Nb ×8 at 0.2500 0.7500 0.2500
Cr ×4 at 0.0000 0.0000 0.0000
Ru ×4 at 0.5000 0.0000 0.0000
Volume 60.9 Å³ per formula unit, formation energy -0.184 eV/atom

Li7MnAs4
Space group P4_2/nmc (No. 137), 24 atoms in the conventional cell, origin choice 2
Cell: a = 8.368 Å, c = 6.000 Å
Li ×4 at 0.7500 0.7500 0.7894
Li ×8 at 0.0117 0.5117 0.7500
Li ×2 at 0.2500 0.7500 0.7500
Mn ×2 at 0.7500 0.2500 0.7500
As ×8 at 0.9855 0.2500 0.9656
Volume 210.0 Å³ per formula unit, formation energy -0.615 eV/atom

CsCNS
Space group Pnma (No. 62), 16 atoms in the conventional cell
Cell: a = 7.918 Å, b = 6.184 Å, c = 8.284 Å
Cs ×4 at 0.6767 0.7500 0.8930
C ×4 at 0.6696 0.7500 0.4400
S ×4 at 0.9862 0.2500 0.8089
N ×4 at 0.2844 0.7500 0.9694
Volume 101.4 Å³ per formula unit, formation energy -0.555 eV/atom